Crystal structures (computed, machine-learned potential, ±0.05 eV/atom)

YSnW2O8
Space group P1 (No. 1), 12 atoms in the conventional cell
Cell: a = 5.032 Å, b = 6.171 Å, c = 6.363 Å, α = 63.79 °, β = 69.68 °, γ = 87.82 °
Y ×1; neighbours 6 O at 2.21–2.34 Å
Sn ×1; neighbours 6 O at 2.17–2.92 Å
W ×1; neighbours 6 O at 1.78–2.15 Å
W ×1; neighbours 6 O at 1.78–2.16 Å
O ×1; neighbours 1 W at 1.78 Å, 1 Y at 2.33 Å
O ×1; neighbours 1 W at 1.80 Å, 1 Sn at 2.17 Å
O ×1; neighbours 2 W at 2.01–2.05 Å, 1 Sn at 2.20 Å
O ×1; neighbours 2 W at 1.95–2.16 Å, 1 Y at 2.21 Å
O ×1; neighbours 1 W at 1.78 Å, 1 Y at 2.28 Å, 1 Sn at 2.92 Å
O ×1; neighbours 1 W at 1.93 Å, 1 Sn at 2.17 Å, 1 Y at 2.29 Å
O ×1; neighbours 2 W at 1.91–2.15 Å, 1 Y at 2.34 Å, 1 Sn at 2.63 Å
O ×1; neighbours 2 W at 1.94–2.10 Å, 1 Y at 2.26 Å, 1 Sn at 2.81 Å
Volume 164.7 Å³ per formula unit, formation energy -2.379 eV/atom

ZnTi2Sn2O7
Space group C2/c (No. 15), 48 atoms in the conventional cell
Cell: a = 8.940 Å, b = 10.204 Å, c = 9.074 Å, β = 112.66 °
Ti ×8; neighbours 4 O at 1.78–1.84 Å
Zn ×4; neighbours 4 O at 1.96–1.98 Å
Sn ×8; neighbours 3 O at 2.06–2.26 Å
O ×8; neighbours 1 Ti at 1.78 Å, 1 Sn at 2.06 Å
O ×8; neighbours 1 Ti at 1.82 Å, 1 Zn at 1.98 Å, 1 Sn at 2.25 Å
O ×8; neighbours 1 Ti at 1.83 Å, 1 Zn at 1.96 Å, 1 Sn at 2.26 Å
O ×4; neighbours 2 Ti at 1.84 Å
Volume 191.0 Å³ per formula unit, formation energy -2.292 eV/atom

SnW3H18C4N6O12
Space group C2/c (No. 15), 352 atoms in the conventional cell
Cell: a = 24.454 Å, b = 10.050 Å, c = 20.019 Å, β = 127.32 °
Sn ×8; neighbours 3 O at 2.01–2.20 Å, 2 C at 2.11 Å
H ×8; neighbours 1 N at 1.00 Å
H ×8; neighbours 1 N at 1.02 Å
H ×8; neighbours 1 N at 1.02 Å
H ×8; neighbours 1 N at 1.02 Å
H ×8; neighbours 1 N at 1.01 Å
H ×8; neighbours 1 N at 1.01 Å
H ×8; neighbours 1 N at 1.01 Å
H ×8; neighbours 1 N at 1.02 Å
H ×8; neighbours 1 N at 1.02 Å
H ×8; neighbours 1 N at 1.02 Å
H ×8; neighbours 1 N at 1.02 Å
H ×8; neighbours 1 N at 1.01 Å
H ×8; neighbours 1 C at 1.09 Å
H ×8; neighbours 1 C at 1.09 Å
H ×8; neighbours 1 C at 1.09 Å
H ×8; neighbours 1 C at 1.09 Å
H ×8; neighbours 1 C at 1.09 Å
H ×8; neighbours 1 C at 1.09 Å
W ×8; neighbours 6 O at 1.73–2.38 Å
W ×8; neighbours 6 O at 1.74–2.26 Å
W ×8; neighbours 6 O at 1.73–2.23 Å
C ×8; neighbours 3 N at 1.32 Å
C ×8; neighbours 3 N at 1.33 Å
C ×8; neighbours 3 H at 1.09 Å, 1 Sn at 2.12 Å
C ×8; neighbours 3 H at 1.09 Å, 1 Sn at 2.11 Å
N ×8; neighbours 2 H at 1.00 Å, 1 C at 1.33 Å
N ×8; neighbours 2 H at 1.02 Å, 1 C at 1.32 Å
N ×8; neighbours 2 H at 1.01 Å, 1 C at 1.33 Å
N ×8; neighbours 2 H at 1.01 Å, 1 C at 1.33 Å
N ×8; neighbours 2 H at 1.02 Å, 1 C at 1.33 Å
N ×8; neighbours 2 H at 1.01 Å, 1 C at 1.33 Å
O ×8; neighbours 1 W at 1.73 Å
O ×8; neighbours 1 W at 1.74 Å
O ×8; neighbours 1 W at 1.73 Å
O ×8; neighbours 2 W at 1.79–2.26 Å
O ×8; neighbours 2 W at 1.83–2.19 Å
O ×8; neighbours 2 W at 1.91–2.01 Å
O ×8; neighbours 4 W at 1.99–2.38 Å
O ×8; neighbours 2 W at 1.95–2.12 Å, 1 Sn at 2.17 Å
O ×8; neighbours 1 W at 1.75 Å
O ×8; neighbours 1 W at 1.77 Å, 1 Sn at 2.20 Å
O ×8; neighbours 1 W at 1.83 Å, 1 Sn at 2.01 Å
O ×8; neighbours 1 O at 1.21 Å
Volume 489.1 Å³ per formula unit, formation energy -0.871 eV/atom

---

Lowest-energy products of mixtures of solids, 0 K

SnO2 + Ta2O5: no products of lower energy found
12 SmBr3 + 5 Be -> 5 BeBr2 + 2 Sm6Br13   -269 ± 80 kJ/mol
Tl2S + Gd2S3 -> 2 TlGdS2   -28 ± 18 kJ/mol
TbCl3 + ZrCl4: no products of lower energy found
AcCl3 + SnCl4: no products of lower energy found
BeS + BaS: no products of lower energy found
TbN + Dy -> Tb + DyN   -8 ± 20 kJ/mol
Tl2O3 + Ta2O5: no products of lower energy found
Na2Se + ThSe2: no products of lower energy found
Dy2S3 + Sc2S3 -> 2 DyScS3   -14 ± 20 kJ/mol

---

5 SnO2 + 4 Ta ⟶ 5 Sn + 2 Ta2O5   -1253 ± 40 kJ/mol
As2O5 + CO2: no products of lower energy found
CeI3 + BaI2: no products of lower energy found
3 Cs2O + 2 Tb ⟶ 6 Cs + Tb2O3   -842 ± 20 kJ/mol
MnI2 + CeI3: no products of lower energy found
OsS2 + Hf ⟶ Os + HfS2   -376 ± 13 kJ/mol
CoCl2 + SbCl3: no products of lower energy found
YBr3 + PBr3: no products of lower energy found
ReSe2 + ZrSe2: no products of lower energy found
GeSe2 + 2 SrSe ⟶ Sr2GeSe4   -14 ± 20 kJ/mol

---

SnO2 + PdO: no products of lower energy found

Na2Se + Pt: no products of lower energy found

5 Au2O3 + 6 Ta ⟶ 10 Au + 3 Ta2O5
Formation energies (kcal/mol): Au2O3 -7.4; Ta 0.0; Au 0.0; Ta2O5 -495.3.
ΔE = 10×(0.0) + 3×(-495.3) − 5×(-7.4) − 6×(0.0) ≈ -1449 ± 14 kcal/mol

---

SnO2 + Bi: no products of lower energy found
PdTe + Sr -> Pd + SrTe   -75 ± 3 kcal/mol
P3N5 + PmN: no products of lower energy found
Re2O7 + HfO2: no products of lower energy found
PmN + NdN: no products of lower energy found
In2Se3 + Yb2Se3: no products of lower energy found
ThF4 + 4 K -> Th + 4 KF   -38 ± 4 kcal/mol
3 P2S5 + 10 La -> 6 P + 5 La2S3   -1339 ± 20 kcal/mol

---

SnO2 + RuO2: no products of lower energy found
8 CrF3 + 6 Ce → 5 Cr + 6 CeF3 + 3 CrF2   -3415 ± 70 kJ/mol
HfTe2 + Cs2Te: no products of lower energy found

---

SnO2 + B2O3: no products of lower energy found
SnSe2 + Zr = Sn + ZrSe2   -3.26 ± 0.15 eV
Yb2O3 + As2O3: no products of lower energy found

---

Crystal structures (±3 kJ/mol per atom)

### SnO2
Space group P1 (No. 1), 90 atoms in the conventional cell
Cell: a = 10.225 Å, b = 10.273 Å, c = 10.977 Å, α = 89.77 °, β = 85.21 °, γ = 87.98 °
Sn: neighbours 5 to 7 O at 1.90–2.92 Å
O: neighbours 2 to 4 Sn at 1.90–2.92 Å
Volume 38.3 Å³ per formula unit, formation energy -493 kJ/mol

### SnO2
Space group P6_3/mmc (No. 194), 6 atoms in the conventional cell
Cell: a = 3.165 Å, c = 10.361 Å
Sn ×2 at 0.0000 0.0000 0.5000
O ×4 at 0.6667 0.3333 0.4047
Volume 44.9 Å³ per formula unit, formation energy -503 kJ/mol

### Sn5O6
Space group P2_1/c (No. 14), 22 atoms in the conventional cell
Cell: a = 13.567 Å, b = 4.847 Å, c = 5.742 Å, β = 91.55 °
Sn ×4 at 0.0982 0.0014 0.1779
Sn ×4 at 0.3065 0.9986 0.6565
Sn ×2 at 0.5000 0.5000 0.5000
O ×4 at 0.3621 0.1771 0.9674
O ×4 at 0.5567 0.1974 0.2904
O ×4 at 0.9568 0.3185 0.6293
Volume 188.7 Å³ per formula unit, formation energy -1697 kJ/mol

### SnO2
Space group I4_1/amd (No. 141), 12 atoms in the conventional cell, origin choice 2
Cell: a = 3.969 Å, c = 10.129 Å
Sn ×4 at 0.0000 0.7500 0.1250
O ×8 at 0.5000 0.2500 0.8286
Volume 39.9 Å³ per formula unit, formation energy -551 kJ/mol